Relaxed crystal structures (computed, from a machine-learned potential, ±0.03 eV/atom)

### AlSi2O6
Space group P1 (No. 1), 9 atoms in the conventional cell
Cell: a = 4.869 Å, b = 4.911 Å, c = 5.746 Å, α = 89.25 °, β = 87.59 °, γ = 63.11 °
Al ×1 at 0.5393 0.9739 0.3612; neighbours 4 O at 1.69–1.87 Å
Si ×1 at 0.4520 0.5438 0.9741; neighbours 4 O at 1.58–1.70 Å
Si ×1 at 0.0013 0.4849 0.6631; neighbours 4 O at 1.59–1.64 Å
O ×1 at 0.7005 0.4461 0.7625; neighbours 2 Si at 1.59–1.64 Å
O ×1 at 0.8886 0.7423 0.4695; neighbours 1 Si at 1.59 Å, 1 Al at 1.70 Å
O ×1 at 0.4315 0.8002 0.1467; neighbours 1 Si at 1.58 Å, 1 Al at 1.73 Å
O ×1 at 0.1272 0.5891 0.8888; neighbours 2 Si at 1.59–1.64 Å
O ×1 at 0.2618 0.1673 0.5677; neighbours 1 Si at 1.59 Å, 1 Al at 1.69 Å
O ×1 at 0.5978 0.2524 0.1663; neighbours 1 Si at 1.70 Å, 1 Al at 1.87 Å
Volume 122.4 Å³ per formula unit, formation energy -2.812 eV/atom

---

### Al2SiO5
Space group Pnnm (No. 58), 32 atoms in the conventional cell
Cell: a = 7.751 Å, b = 7.868 Å, c = 5.541 Å
Al ×4 at 0.0000 0.5000 0.2419; neighbours 6 O at 1.82–2.06 Å
Al ×4 at 0.1300 0.1387 0.0000; neighbours 5 O at 1.81–1.89 Å
Si ×4 at 0.2461 0.7513 0.0000; neighbours 4 O at 1.61–1.64 Å
O ×8 at 0.7295 0.8671 0.7395; neighbours 1 Si at 1.63 Å, 2 Al at 1.81–2.06 Å
O ×4 at 0.3971 0.4001 0.5000; neighbours 1 Si at 1.61 Å, 2 Al at 1.83–1.89 Å
O ×4 at 0.4225 0.8628 0.5000; neighbours 3 Al at 1.81 Å
O ×4 at 0.4249 0.8621 0.0000; neighbours 1 Si at 1.64 Å, 2 Al at 1.89 Å
Volume 84.5 Å³ per formula unit, formation energy -3.379 eV/atom

---

### Al10Si2O19
Space group Pm (No. 6), 31 atoms in the conventional cell
Cell: a = 7.414 Å, b = 2.890 Å, c = 15.995 Å, β = 90.72 °
Al ×1 at 0.9579 0.5000 0.9951; neighbours 6 O at 1.85–1.98 Å
Al ×1 at 0.2291 0.0000 0.1184; neighbours 4 O at 1.70–1.92 Å
Al ×1 at 0.3411 0.0000 0.4139; neighbours 4 O at 1.73–1.81 Å
Al ×1 at 0.6408 0.0000 0.0979; neighbours 4 O at 1.71–1.87 Å
Al ×1 at 0.8362 0.0000 0.8290; neighbours 4 O at 1.71–1.75 Å
Al ×1 at 0.6428 0.0000 0.5728; neighbours 4 O at 1.74–1.76 Å
Al ×1 at 0.7395 0.0000 0.3942; neighbours 4 O at 1.72–1.84 Å
Al ×1 at 0.4869 0.5000 0.2565; neighbours 6 O at 1.89–1.96 Å
Al ×1 at 0.0112 0.5000 0.5098; neighbours 6 O at 1.87–2.07 Å
Al ×1 at 0.5017 0.5000 0.7358; neighbours 5 O at 1.83–1.91 Å
Si ×1 at 0.3342 0.0000 0.9441; neighbours 4 O at 1.61–1.66 Å
Si ×1 at 0.1332 0.0000 0.6804; neighbours 4 O at 1.55–1.68 Å
O ×1 at 0.8658 0.5000 0.4127; neighbours 3 Al at 1.75–1.88 Å
O ×1 at 0.8539 0.5000 0.8886; neighbours 3 Al at 1.73–1.86 Å
O ×1 at 0.9860 0.0000 0.7486; neighbours 1 Si at 1.55 Å, 1 Al at 1.71 Å
O ×1 at 0.3538 0.0000 0.2081; neighbours 3 Al at 1.70–1.91 Å
O ×1 at 0.3343 0.0000 0.7227; neighbours 1 Si at 1.63 Å, 2 Al at 1.91 Å
O ×1 at 0.4206 0.0000 0.0391; neighbours 1 Si at 1.64 Å, 2 Al at 1.87–1.92 Å
O ×1 at 0.6211 0.0000 0.3011; neighbours 3 Al at 1.72–1.89 Å
O ×1 at 0.5551 0.0000 0.4699; neighbours 3 Al at 1.76–1.84 Å
O ×1 at 0.6254 0.0000 0.7785; neighbours 3 Al at 1.75–1.84 Å
O ×1 at 0.1600 0.0000 0.4825; neighbours 3 Al at 1.74–1.87 Å
O ×1 at 0.8218 0.0000 0.0299; neighbours 3 Al at 1.74–1.85 Å
O ×1 at 0.1192 0.0000 0.9556; neighbours 1 Si at 1.61 Å, 2 Al at 1.98 Å
O ×1 at 0.8735 0.0000 0.5550; neighbours 3 Al at 1.74–1.92 Å
O ×1 at 0.1097 0.5000 0.0943; neighbours 3 Al at 1.74–1.93 Å
O ×1 at 0.1302 0.5000 0.6272; neighbours 2 Si at 1.68 Å, 1 Al at 2.07 Å
O ×1 at 0.3406 0.5000 0.3542; neighbours 3 Al at 1.73–1.91 Å
O ×1 at 0.6324 0.5000 0.1553; neighbours 3 Al at 1.71–1.96 Å
O ×1 at 0.3908 0.5000 0.8999; neighbours 2 Si at 1.66 Å
O ×1 at 0.5777 0.5000 0.6277; neighbours 3 Al at 1.76–1.83 Å
Volume 342.7 Å³ per formula unit, formation energy -3.352 eV/atom

---

### AlSiO3
Space group Amm2 (No. 38), 10 atoms in the conventional cell
Cell: a = 2.725 Å, b = 5.798 Å, c = 6.812 Å
Al ×2 at 0.0000 0.5000 0.6756; neighbours 5 O at 1.83–1.86 Å
Si ×2 at 0.5000 0.5000 0.1053; neighbours 4 O at 1.72 Å
O ×4 at 0.5000 0.7953 0.1353; neighbours 1 Si at 1.72 Å, 2 Al at 1.83 Å
O ×2 at 0.0000 0.5000 0.9486; neighbours 2 Si at 1.73 Å, 1 Al at 1.86 Å
Volume 53.8 Å³ per formula unit, formation energy -2.700 eV/atom

---

### Al2Si2O9
Space group Cc (No. 9), 52 atoms in the conventional cell
Cell: a = 9.011 Å, b = 5.235 Å, c = 13.704 Å, β = 93.10 °
Al ×4 at 0.2100 0.4815 0.7333; neighbours 6 O at 1.84–1.93 Å
Al ×4 at 0.0267 0.0338 0.7331; neighbours 6 O at 1.84–1.93 Å
Si ×4 at 0.3600 0.3626 0.5338; neighbours 4 O at 1.60–1.64 Å
Si ×4 at 0.0317 0.3463 0.5349; neighbours 4 O at 1.60–1.63 Å
O ×4 at 0.9254 0.5858 0.5106; neighbours 2 Si at 1.60 Å
O ×4 at 0.9590 0.0877 0.4900; neighbours 2 Si at 1.61 Å
O ×4 at 0.1912 0.3906 0.4906; neighbours 2 Si at 1.61 Å
O ×4 at 0.3615 0.4092 0.6520; neighbours 1 Si at 1.64 Å, 2 Al at 1.85–1.92 Å
O ×4 at 0.0611 0.3077 0.6527; neighbours 1 Si at 1.63 Å, 2 Al at 1.84–1.92 Å
O ×4 at 0.1632 0.8056 0.6891; neighbours 2 Al at 1.84 Å
O ×4 at 0.0743 0.7109 0.7790; neighbours 2 Al at 1.85 Å
O ×4 at 0.1826 0.1975 0.8120; neighbours 2 Al at 1.86–1.93 Å
O ×4 at 0.8732 0.1269 0.8110; neighbours 2 Al at 1.86–1.93 Å
Volume 161.4 Å³ per formula unit, formation energy -2.439 eV/atom

---

### AlSi3O8
Space group Pc (No. 7), 24 atoms in the conventional cell
Cell: a = 8.697 Å, b = 4.733 Å, c = 11.765 Å, β = 130.74 °
Al ×2 at 0.3360 0.2261 0.6569; neighbours 4 O at 1.69–1.88 Å
Si ×2 at 0.0102 0.4582 0.3307; neighbours 4 O at 1.58–1.62 Å
Si ×2 at 0.6744 0.7571 0.8411; neighbours 4 O at 1.58–1.69 Å
Si ×2 at 0.9903 0.9574 0.1710; neighbours 4 O at 1.58–1.63 Å
O ×2 at 0.5167 0.9710 0.7104; neighbours 1 Si at 1.59 Å, 1 Al at 1.74 Å
O ×2 at 0.9945 0.7898 0.2928; neighbours 2 Si at 1.61 Å
O ×2 at 0.4955 0.5200 0.7936; neighbours 1 Si at 1.69 Å, 1 Al at 1.88 Å
O ×2 at 0.9734 0.2883 0.1953; neighbours 2 Si at 1.62 Å
O ×2 at 0.2214 0.3830 0.4894; neighbours 1 Si at 1.58 Å, 1 Al at 1.69 Å
O ×2 at 0.7817 0.8759 0.0037; neighbours 2 Si at 1.59–1.63 Å
O ×2 at 0.1818 0.1084 0.6873; neighbours 1 Si at 1.58 Å, 1 Al at 1.69 Å
O ×2 at 0.8244 0.3935 0.3280; neighbours 2 Si at 1.58–1.62 Å
Volume 183.5 Å³ per formula unit, formation energy -2.902 eV/atom

---

### Al2Si2O7
Space group P1 (No. 1), 11 atoms in the conventional cell
Cell: a = 5.189 Å, b = 5.224 Å, c = 5.964 Å, α = 96.41 °, β = 90.25 °, γ = 118.24 °
Al ×1 at 0.2867 0.1924 0.5012; neighbours 4 O at 1.71–1.88 Å
Al ×1 at 0.7938 0.1976 0.4978; neighbours 4 O at 1.71–1.88 Å
Si ×1 at 0.2044 0.5463 0.9154; neighbours 4 O at 1.58–1.67 Å
Si ×1 at 0.5483 0.2228 0.0063; neighbours 5 O at 1.63–1.82 Å
O ×1 at 0.1673 0.4601 0.6342; neighbours 1 Si at 1.67 Å, 2 Al at 1.88 Å
O ×1 at 0.5375 0.1828 0.6995; neighbours 2 Al at 1.78 Å, 1 Si at 1.82 Å
O ×1 at 0.4480 0.4765 0.0120; neighbours 2 Si at 1.59–1.63 Å
O ×1 at 0.2883 0.8791 0.9870; neighbours 2 Si at 1.58–1.65 Å
O ×1 at 0.9016 0.3305 0.0153; neighbours 2 Si at 1.61–1.64 Å
O ×1 at 0.5598 0.2436 0.3060; neighbours 1 Si at 1.78 Å, 2 Al at 1.78 Å
O ×1 at 0.9254 0.9569 0.4243; neighbours 2 Al at 1.71 Å
Volume 141.2 Å³ per formula unit, formation energy -3.048 eV/atom

---

### AlSi2O6
Space group I4_1cd (No. 110), 144 atoms in the conventional cell
Cell: a = 14.026 Å, c = 13.705 Å
Al ×16 at 0.6741 0.8385 0.4934; neighbours 4 O at 1.69–1.83 Å
Si ×16 at 0.0927 0.3807 0.7877; neighbours 4 O at 1.59–1.64 Å
Si ×16 at 0.9102 0.1149 0.4685; neighbours 4 O at 1.58–1.64 Å
O ×16 at 0.1096 0.3883 0.9022; neighbours 1 Si at 1.59 Å, 1 Al at 1.69 Å
O ×16 at 0.8746 0.1295 0.3580; neighbours 1 Si at 1.61 Å, 1 Al at 1.76 Å
O ×16 at 0.1472 0.2939 0.7389; neighbours 1 Si at 1.59 Å, 1 Al at 1.69 Å
O ×16 at 0.8494 0.2104 0.4997; neighbours 1 Si at 1.64 Å, 1 Al at 1.83 Å
O ×16 at 0.6267 0.9782 0.2325; neighbours 2 Si at 1.59–1.63 Å
O ×16 at 0.8700 0.0219 0.5190; neighbours 2 Si at 1.58–1.64 Å
Volume 168.5 Å³ per formula unit, formation energy -2.795 eV/atom

---

Crystal structures of Na8Al6Si6O25 (±30 kJ/mol)

A) P23, 694.0 Å³ per formula unit, relative energy 24.4 kJ/mol
   Na: 4 to 6 O at 2.21–3.04 Å
   Al: 4 O at 1.74 Å
   Si: 4 O at 1.62 Å
   O: 0 to 1 Si at 1.62 Å, 0 to 1 Al at 1.74 Å, 1 to 4 Na at 2.21–3.04 Å
B) R3, 683.2 Å³ per formula unit, relative energy 0.0 kJ/mol
   Na: 4 O at 2.21–2.99 Å
   Al: 4 O at 1.73 Å
   Si: 4 O at 1.61 Å
   O: 0 to 1 Si at 1.61 Å, 0 to 1 Al at 1.73 Å, 1 to 5 Na at 2.21–2.99 Å

---

Relaxed crystal structures (±0.07 eV/atom)

NaAlSiO4
Space group P6_3 (No. 173), 56 atoms in the conventional cell
Cell: a = 9.848 Å, c = 8.304 Å
Na ×2 at 0.0000 0.0000 0.5067
Na ×6 at 0.0053 0.4464 0.4998
Al ×2 at 0.3333 0.6667 0.6990
Al ×6 at 0.0856 0.3277 0.1853
Si ×2 at 0.3333 0.6667 0.2978
Si ×6 at 0.0866 0.3279 0.8160
O ×2 at 0.3333 0.6667 0.4913
O ×6 at 0.0061 0.3008 0.9922
O ×6 at 0.1682 0.5245 0.2335
O ×6 at 0.1568 0.5093 0.7648
O ×6 at 0.2220 0.2812 0.8268
O ×6 at 0.2167 0.2581 0.1833
Volume 87.2 Å³ per formula unit, formation energy -3.121 eV/atom

BaMg6Co
Space group Amm2 (No. 38), 16 atoms in the conventional cell
Cell: a = 4.619 Å, b = 6.131 Å, c = 14.731 Å
Ba ×2 at 0.5000 0.0000 0.7212
Mg ×4 at 0.0000 0.2448 0.5456
Mg ×2 at 0.0000 0.5000 0.8190
Mg ×4 at 0.5000 0.7564 0.9255
Mg ×2 at 0.5000 0.5000 0.6218
Co ×2 at 0.0000 0.0000 0.8948
Volume 208.6 Å³ per formula unit, formation energy 0.189 eV/atom

UCr4C4
Space group I4/m (No. 87), 18 atoms in the conventional cell
Cell: a = 7.917 Å, c = 3.038 Å
U ×2 at 0.5000 0.5000 0.5000
Cr ×8 at 0.1756 0.3657 0.0000
C ×8 at 0.7318 0.4042 0.0000
Volume 95.2 Å³ per formula unit, formation energy -0.213 eV/atom

NdNiIn2
Space group Cmcm (No. 63), 80 atoms in the conventional cell
Cell: a = 4.343 Å, b = 18.108 Å, c = 21.424 Å
Nd ×4 at 0.0000 0.4680 0.2500
Nd ×8 at 0.0000 0.2276 0.1271
Nd ×8 at 0.0000 0.4374 0.0802
In ×4 at 0.5000 0.2238 0.2500
In ×8 at 0.0000 0.0665 0.0422
In ×8 at 0.0000 0.1370 0.6745
In ×4 at 0.0000 0.1084 0.2500
In ×8 at 0.0000 0.1997 0.5337
In ×8 at 0.5000 0.0984 0.1438
Ni ×8 at 0.0000 0.3446 0.5319
Ni ×4 at 0.0000 0.3148 0.2500
Ni ×8 at 0.0000 0.0130 0.1577
Volume 84.2 Å³ per formula unit, formation energy -0.573 eV/atom